# Mixtures of solids and their lowest-energy products at 0 K (computed, machine-learned potential)

CaTe + Ho: no products of lower energy found
WTe2 + MnTe: no products of lower energy found
TcI4 + RhI3: no products of lower energy found
3 PmCl3 + Lu -> LuCl3 + 3 PmCl2   −36 ± 6 kcal/mol
TbF3 + FeF3: no products of lower energy found
CaTe + RuTe2: no products of lower energy found

RbCl + UCl6: no products of lower energy found
PdCl2 + TlCl3: no products of lower energy found
NiCl2 + TbCl3: no products of lower energy found
FeI2 + SbI3: no products of lower energy found